# Nitrides of Np (computed, ±1.5 kcal/mol per atom of the compound)

- NpN: N per Np 1.00, formation energy per Np -67 kcal/mol, formation energy per N -67 kcal/mol
- Np2N3: N per Np 1.50, formation energy per Np -77 kcal/mol, formation energy per N -51 kcal/mol

# Polymorphs of NpN (±0.3 kcal/mol)

A) F-43m, 37.2 Å³ per formula unit, relative energy 13.6 kcal/mol
   Np: 4 N at 2.29 Å
   N: 4 Np at 2.29 Å

B) Fm-3m, 29.2 Å³ per formula unit, relative energy 0.0 kcal/mol
   Np: 6 N at 2.45 Å
   N: 6 Np at 2.45 Å

C) Pm-3m, 27.0 Å³ per formula unit, relative energy 33.1 kcal/mol
   Np: 8 N at 2.60 Å
   N: 8 Np at 2.60 Å